# YAu2Al polymorphs (computed, ±7 meV/atom)

A) Fm-3m, 76.3 Å³ per formula unit, relative energy 24 meV/atom; a = 6.734 Å
   Y (0.000, 0.000, 0.500): 8 Au at 2.92 Å, 6 Al at 3.37 Å
   Al (0.000, 0.000, 0.000): 8 Au at 2.92 Å, 6 Y at 3.37 Å
   Au (0.250, 0.750, 0.750): 4 Y at 2.92 Å, 4 Al at 2.92 Å, 6 Au at 3.37 Å

B) R-3m, 78.4 Å³ per formula unit, relative energy 0 meV/atom; a = 4.477 Å, c = 13.556 Å
   Y (0.333, 0.667, 0.167): 8 Au at 2.99 Å, 6 Al at 3.43 Å, 6 Y at 4.48 Å
   Al (0.667, 0.333, 0.333): 6 Au at 2.69 Å, 6 Y at 3.43 Å
   Au (0.000, 0.000, 0.279): 3 Al at 2.69 Å, 3 Au at 2.97 Å, 4 Y at 2.99 Å